# Crystal structures of Li4Co3Nb2V3O16 (computed, ±7 meV/atom)

1) Cm, 287.5 Å³ per formula unit, energy above the lowest 0 meV/atom; a = 10.134 Å, b = 5.894 Å, c = 9.629 Å, β = 91.1 °
   Li: 4 O at 1.81–2.01 Å
   Nb: 6 O at 1.86–2.25 Å
   V: 6 O at 1.75–2.20 Å
   Co: 6 O at 1.99–2.15 Å
   O: 0 to 1 Nb at 1.86–2.25 Å, 1 Li at 1.81–2.01 Å, 0 to 2 Co at 1.99–2.15 Å, 0 to 2 V at 1.75–2.20 Å

2) P1, 288.1 Å³ per formula unit, energy above the lowest 8 meV/atom; a = 5.858 Å, b = 5.881 Å, c = 9.624 Å, α = 89.5 °, β = 89.8 °, γ = 60.3 °
   Li: 4 O at 1.84–2.00 Å
   Nb: 6 O at 1.86–2.27 Å
   V: 6 O at 1.76–2.25 Å, 0 to 1 V at 2.82 Å
   Co: 6 O at 2.02–2.19 Å
   O: 0 to 1 Nb at 1.86–2.27 Å, 1 Li at 1.84–2.00 Å, 0 to 2 Co at 2.02–2.19 Å, 0 to 2 V at 1.76–2.25 Å

# Crystal structures of Li3NbV3O8 (±10 kJ/mol)

A) R-3m, 147.9 Å³ per formula unit, relative energy 1.5 kJ/mol; a = 5.901 Å, c = 14.713 Å
   Li: 6 O at 2.14–2.17 Å
   Nb: 6 O at 1.99 Å
   V: 6 O at 2.03–2.06 Å
   O: 2 to 3 V at 2.03–2.06 Å, 2 to 3 Li at 2.14–2.17 Å, 0 to 1 Nb at 1.99 Å
B) C2/m, 148.3 Å³ per formula unit, relative energy 0.0 kJ/mol; a = 10.377 Å, b = 5.910 Å, c = 10.237 Å, β = 109.2 °
   Li: 6 O at 2.10–2.22 Å
   Nb: 6 O at 1.95–2.03 Å
   V: 6 O at 1.99–2.09 Å
   O: 2 to 3 V at 1.99–2.09 Å, 2 to 3 Li at 2.10–2.22 Å, 0 to 1 Nb at 1.95–2.03 Å

# Crystal structures of Mg6NbV (±5 kJ/mol)

A) Amm2, 160.1 Å³ per formula unit, relative energy 0.0 kJ/mol; a = 4.825 Å, b = 6.013 Å, c = 11.034 Å
   Mg (0.500, 0.740, 0.077): 8 Mg at 2.89–3.17 Å, 2 V at 2.91–3.37 Å, 2 Nb at 3.08 Å
   Mg (0.500, 0.000, 0.327): 10 Mg at 2.97–3.17 Å, 2 V at 3.01 Å
   Mg (0.000, 0.259, 0.425): 8 Mg at 2.90–3.21 Å, 2 Nb at 2.95–3.34 Å, 2 V at 3.10 Å
   Mg (0.000, 0.000, 0.170): 10 Mg at 2.97–3.21 Å, 2 Nb at 3.02 Å
   Nb (0.000, 0.500, 0.192): 2 V at 2.72 Å, 10 Mg at 2.95–3.34 Å
   V (0.500, 0.500, 0.306): 2 Nb at 2.72 Å, 10 Mg at 2.91–3.37 Å

B) Amm2, 161.1 Å³ per formula unit, relative energy 45.6 kJ/mol; a = 4.941 Å, b = 5.943 Å, c = 10.972 Å
   Mg (0.500, 0.250, 0.423): 8 Mg at 2.97–3.10 Å, 2 V at 3.09–3.15 Å, 2 Nb at 3.11–3.13 Å
   Mg (0.000, 0.747, 0.086): 8 Mg at 2.94–3.28 Å, 2 Nb at 3.03 Å, 2 V at 3.03 Å
   Mg (0.000, 0.000, 0.318): 10 Mg at 2.96–3.28 Å, 2 V at 2.96 Å
   Mg (0.000, 0.500, 0.322): 2 Nb at 2.96 Å, 10 Mg at 2.97–3.26 Å
   Nb (0.500, 0.500, 0.173): 10 Mg at 2.96–3.13 Å, 2 V at 2.97 Å
   V (0.500, 0.000, 0.169): 10 Mg at 2.96–3.15 Å, 2 Nb at 2.97 Å

# Relaxed crystal structures (±5 kJ/mol per atom)

MgNbVO4
Space group P1 (No. 1), 7 atoms in the conventional cell
Cell: a = 2.912 Å, b = 5.405 Å, c = 5.440 Å, α = 73.23 °, β = 86.29 °, γ = 86.04 °
Mg ×1 at 0.0457 0.1947 0.1926
Nb ×1 at 0.9651 0.5308 0.5259
V ×1 at 0.5586 0.9177 0.9133
O ×1 at 0.0139 0.8201 0.1998
O ×1 at 0.5143 0.3415 0.3376
O ×1 at 0.4222 0.7051 0.6886
O ×1 at 0.0191 0.2083 0.8166
Volume 81.7 Å³ per formula unit, formation energy -1602 kJ/mol

Li2CrSi6O15
Space group P-1 (No. 2), 24 atoms in the conventional cell
Cell: a = 6.944 Å, b = 6.969 Å, c = 7.202 Å, α = 91.33 °, β = 114.31 °, γ = 113.89 °
Li ×2 at 0.7706 0.2158 0.0951
Cr ×1 at 0.0000 0.0000 0.0000
Si ×2 at 0.8897 0.1938 0.5966
Si ×2 at 0.3289 0.1630 0.7761
Si ×2 at 0.7136 0.4974 0.7045
O ×2 at 0.8296 0.0412 0.7470
O ×2 at 0.2735 0.9350 0.6465
O ×2 at 0.2995 0.1020 0.9775
O ×2 at 0.8546 0.4036 0.6278
O ×2 at 0.6015 0.3339 0.8360
O ×2 at 0.1614 0.2665 0.6410
O ×2 at 0.0820 0.2796 0.1364
O ×1 at 0.5000 0.5000 0.5000
Volume 282.8 Å³ per formula unit, formation energy -6646 kJ/mol

Zn5Cl2O9
Space group P1 (No. 1), 16 atoms in the conventional cell
Cell: a = 6.189 Å, b = 6.489 Å, c = 7.600 Å, α = 66.93 °, β = 85.73 °, γ = 62.54 °
Zn ×1 at 0.6072 0.4832 0.0241
Zn ×1 at 0.4637 0.0517 0.9397
Zn ×1 at 0.0212 0.6220 0.8194
Zn ×1 at 0.0318 0.7957 0.2322
Zn ×1 at 0.9295 0.1831 0.7682
Cl ×1 at 0.2047 0.6244 0.5348
Cl ×1 at 0.8279 0.3395 0.4524
O ×1 at 0.2785 0.6875 0.0687
O ×1 at 0.7331 0.8017 0.1594
O ×1 at 0.9218 0.1653 0.1389
O ×1 at 0.6361 0.2532 0.9046
O ×1 at 0.1206 0.2656 0.8992
O ×1 at 0.1653 0.8102 0.8634
O ×1 at 0.3888 0.1608 0.3269
O ×1 at 0.6874 0.7593 0.8824
O ×1 at 0.4826 0.9969 0.4858
Volume 247.0 Å³ per formula unit, formation energy -1095 kJ/mol

Na3Os
Space group P6_3/mmc (No. 194), 8 atoms in the conventional cell
Cell: a = 6.444 Å, c = 5.276 Å
Na ×6 at 0.8225 0.1775 0.7500
Os ×2 at 0.6667 0.3333 0.2500
Volume 94.9 Å³ per formula unit, formation energy 467 kJ/mol

Li4Cr3Ti3Sn2O16
Space group Cm (No. 8), 56 atoms in the conventional cell
Cell: a = 10.159 Å, b = 5.857 Å, c = 9.634 Å, β = 90.22 °
Li ×2 at 0.3349 0.0000 0.8950
Li ×2 at 0.0006 0.0000 0.9920
Li ×2 at 0.0013 0.0000 0.4927
Li ×2 at 0.1679 0.5000 0.3997
Ti ×2 at 0.3306 0.5000 0.7156
Ti ×4 at 0.4159 0.2399 0.2147
Cr ×2 at 0.1693 0.0000 0.2138
Cr ×4 at 0.0852 0.7446 0.7139
Sn ×2 at 0.3293 0.0000 0.4935
Sn ×2 at 0.1656 0.5000 0.9892
O ×4 at 0.4168 0.2588 0.6014
O ×2 at 0.4824 0.0000 0.3445
O ×2 at 0.3312 0.0000 0.1025
O ×2 at 0.0009 0.0000 0.3085
O ×2 at 0.4989 0.5000 0.8084
O ×4 at 0.2598 0.2241 0.3379
O ×2 at 0.3363 0.5000 0.1000
O ×2 at 0.1586 0.0000 0.5992
O ×4 at 0.2440 0.7231 0.8370
O ×2 at 0.1718 0.5000 0.6060
O ×4 at 0.0790 0.7562 0.0998
O ×2 at 0.0186 0.5000 0.8381
Volume 286.6 Å³ per formula unit, formation energy -6976 kJ/mol

CuTeO3
Space group Pnma (No. 62), 40 atoms in the conventional cell
Cell: a = 12.639 Å, b = 7.547 Å, c = 5.818 Å
Cu ×8 at 0.4095 0.4550 0.3403
Te ×4 at 0.8384 0.7500 0.6078
Te ×4 at 0.8850 0.2500 0.6692
O ×4 at 0.5162 0.7500 0.9303
O ×4 at 0.6827 0.7500 0.6117
O ×8 at 0.3311 0.5530 0.0870
O ×8 at 0.4521 0.0685 0.6610
Volume 69.4 Å³ per formula unit, formation energy -492 kJ/mol